Relaxed crystal structure (computed, from a machine-learned potential, ±0.03 eV/atom)

### Rb2Sb2OF10
Space group P2_1/c (No. 14), 60 atoms in the conventional cell
Cell: a = 7.917 Å, b = 15.059 Å, c = 10.700 Å, β = 129.80 °
Rb ×4 at 0.7191 0.3171 0.4651; neighbours 11 F at 2.83–3.63 Å, 1 O at 3.25 Å
Rb ×4 at 0.0340 0.9560 0.3302; neighbours 9 F at 2.80–3.14 Å
Sb ×4 at 0.5675 0.9273 0.8071; neighbours 5 F at 1.88–1.90 Å, 1 O at 1.90 Å
Sb ×4 at 0.8333 0.7591 0.5532; neighbours 5 F at 1.87–1.90 Å, 1 O at 1.91 Å
O ×4 at 0.7983 0.6575 0.4312; neighbours 2 Sb at 1.90 Å, 1 Rb at 3.25 Å
F ×4 at 0.5637 0.3678 0.8917; neighbours 1 Sb at 1.89 Å, 2 Rb at 2.94 Å
F ×4 at 0.9814 0.6822 0.9915; neighbours 1 Sb at 1.89 Å, 2 Rb at 2.90–2.93 Å
F ×4 at 0.6618 0.5123 0.8180; neighbours 1 Sb at 1.90 Å, 3 Rb at 2.90–3.63 Å
F ×4 at 0.1063 0.7887 0.2362; neighbours 1 Sb at 1.90 Å, 3 Rb at 2.90–3.25 Å
F ×4 at 0.3181 0.4965 0.5054; neighbours 1 Sb at 1.90 Å, 2 Rb at 2.86 Å
F ×4 at 0.4350 0.3106 0.1200; neighbours 1 Sb at 1.87 Å, 1 Rb at 2.84 Å
F ×4 at 0.2635 0.0017 0.2214; neighbours 1 Sb at 1.88 Å, 2 Rb at 2.80–3.48 Å
F ×4 at 0.6221 0.3681 0.6714; neighbours 1 Sb at 1.88 Å, 1 Rb at 2.87 Å
F ×4 at 0.2926 0.2974 0.3657; neighbours 1 Sb at 1.89 Å, 2 Rb at 2.83–3.14 Å
F ×4 at 0.8957 0.8588 0.6836; neighbours 1 Sb at 1.89 Å, 2 Rb at 2.87–3.02 Å
Volume 245.0 Å³ per formula unit, formation energy -2.668 eV/atom

### Rb3Sc2Si4O10F5
Space group Pnma (No. 62), 96 atoms in the conventional cell
Cell: a = 9.555 Å, b = 8.226 Å, c = 18.266 Å
Rb ×4 at 0.5068 0.2500 0.0150
Rb ×4 at 0.6391 0.2500 0.6295
Rb ×4 at 0.8620 0.2500 0.1242
Sc ×8 at 0.8093 0.4997 0.9478
Si ×8 at 0.5640 0.0636 0.8218
Si ×8 at 0.6673 0.4369 0.2750
O ×4 at 0.5094 0.2500 0.8174
O ×4 at 0.7224 0.2500 0.2741
O ×8 at 0.6187 0.4859 0.9008
O ×8 at 0.5899 0.4844 0.3490
O ×8 at 0.5689 0.4547 0.2032
O ×8 at 0.6901 0.4563 0.7611
F ×4 at 0.5000 0.5000 0.5000
F ×4 at 0.8278 0.2500 0.9543
F ×4 at 0.6919 0.2500 0.4587
F ×8 at 0.7224 0.4958 0.0471
Volume 358.9 Å³ per formula unit, formation energy -3.422 eV/atom